Crystal structures of Li3Co3OF7 (computed, ±2 kcal/mol)

a) Cc, 149.1 Å³ per formula unit, relative energy 0.0 kcal/mol; a = 10.333 Å, b = 5.921 Å, c = 10.322 Å, β = 109.2 °
   Li: 3 to 6 F at 1.92–2.07 Å, 0 to 1 O at 1.88 Å
   Co: 1 O at 1.93 Å, 5 F at 2.03–2.14 Å
   O: 1 Li at 1.88 Å, 3 Co at 1.93 Å
   F: 1 to 2 Li at 1.92–2.07 Å, 2 to 3 Co at 2.03–2.14 Å

b) R3m, 149.5 Å³ per formula unit, relative energy 0.7 kcal/mol; a = 6.002 Å, c = 14.374 Å
   Li: 3 to 6 F at 1.93–2.05 Å, 0 to 1 O at 1.86 Å
   Co: 1 O at 1.93 Å, 5 F at 2.06–2.11 Å
   O: 1 Li at 1.86 Å, 3 Co at 1.93 Å
   F: 1 to 2 Li at 1.93–2.05 Å, 2 to 3 Co at 2.06–2.11 Å

c) P1, 146.5 Å³ per formula unit, relative energy 10.8 kcal/mol; a = 5.734 Å, b = 5.820 Å, c = 9.964 Å, α = 86.0 °, β = 85.4 °, γ = 62.2 °
   Li: 3 to 6 F at 1.77–2.24 Å, 0 to 1 O at 1.88–2.08 Å
   Co: 1 O at 1.84–2.06 Å, 3 to 5 F at 1.95–2.21 Å
   O: 3 Co at 1.84–2.06 Å, 1 to 2 Li at 1.88–2.08 Å
   F: 1 to 3 Li at 1.77–2.24 Å, 1 to 3 Co at 1.95–2.21 Å